Crystal structures (computed, ±1.2 kcal/mol per atom)

K3LiSi4
Space group Pnma (No. 62), 32 atoms in the conventional cell
Cell: a = 7.579 Å, b = 9.686 Å, c = 12.138 Å
K ×4 at 0.1549 0.2500 0.3988; neighbours 8 Si at 3.52–3.92 Å, 2 Li at 3.77 Å, 6 K at 3.93–4.12 Å
K ×8 at 0.1558 0.4459 0.6936; neighbours 6 Si at 3.36–3.55 Å, 2 Li at 3.55–3.94 Å, 6 K at 3.79–4.12 Å
Li ×4 at 0.0000 0.5000 0.0000; neighbours 6 Si at 2.57–2.91 Å, 6 K at 3.55–3.94 Å
Si ×4 at 0.8618 0.7500 0.8991; neighbours 3 Si at 2.44 Å, 2 Li at 2.91 Å, 5 K at 3.52–3.92 Å
Si ×8 at 0.2138 0.6281 0.4515; neighbours 3 Si at 2.36–2.44 Å, 1 Li at 2.57 Å, 5 K at 3.36–3.74 Å
Si ×4 at 0.5116 0.2500 0.5845; neighbours 3 Si at 2.43 Å, 2 Li at 2.63 Å, 5 K at 3.47–3.55 Å
Volume 222.8 Å³ per formula unit, formation energy -22 kcal/mol

LaH4NS2O8
Space group P2_1/m (No. 11), 32 atoms in the conventional cell
Cell: a = 7.081 Å, b = 5.381 Å, c = 9.212 Å, β = 98.30 °
La ×2 at 0.7973 0.2500 0.2267; neighbours 9 O at 2.41–2.86 Å
H ×2 at 0.8336 0.2500 0.6911; neighbours 1 N at 1.03 Å
H ×4 at 0.6255 0.4034 0.6555; neighbours 1 N at 1.02 Å
H ×2 at 0.3198 0.7500 0.1864; neighbours 1 N at 1.02 Å
S ×2 at 0.2770 0.2500 0.0693; neighbours 4 O at 1.47 Å
S ×2 at 0.1967 0.2500 0.5685; neighbours 4 O at 1.46–1.49 Å
N ×2 at 0.3083 0.7500 0.2957; neighbours 4 H at 1.02 Å
O ×2 at 0.9357 0.7500 0.5680; neighbours 1 S at 1.46 Å, 1 La at 2.47 Å
O ×2 at 0.9040 0.7500 0.8708; neighbours 1 S at 1.47 Å, 1 La at 2.41 Å
O ×2 at 0.4358 0.2500 0.1919; neighbours 1 S at 1.47 Å, 1 La at 2.53 Å
O ×4 at 0.7115 0.5253 0.0191; neighbours 1 S at 1.47 Å, 1 La at 2.43 Å
O ×4 at 0.3167 0.0253 0.5787; neighbours 1 S at 1.47 Å, 1 La at 2.55 Å
O ×2 at 0.0931 0.2500 0.6986; neighbours 1 S at 1.49 Å, 2 La at 2.86 Å
Volume 173.7 Å³ per formula unit, formation energy -643 kcal/mol

Li9Co5Mn2O16
Space group P1 (No. 1), 32 atoms in the conventional cell
Cell: a = 2.818 Å, b = 5.050 Å, c = 18.782 Å, α = 83.93 °, β = 89.94 °, γ = 89.97 °
Li ×1 at 0.5011 0.4909 0.9949; neighbours 6 O at 2.03–2.30 Å
Li ×1 at 0.0020 0.3684 0.8696; neighbours 6 O at 2.04–2.13 Å
Li ×1 at 0.5022 0.2386 0.7468; neighbours 6 O at 2.06–2.22 Å
Li ×1 at 0.9881 0.1347 0.6230; neighbours 6 O at 1.95–2.21 Å
Li ×1 at 0.4989 0.0084 0.4982; neighbours 6 O at 2.01–2.37 Å
Li ×1 at 0.0001 0.6276 0.1227; neighbours 6 O at 2.01–2.13 Å
Li ×1 at 0.4990 0.7310 0.2518; neighbours 6 O at 1.98–2.20 Å
Li ×1 at 0.9982 0.9069 0.3849; neighbours 5 O at 1.88–2.20 Å
Li ×1 at 0.0015 0.5100 0.5069; neighbours 6 O at 1.98–2.13 Å
Mn ×1 at 0.0010 0.9945 0.9974; neighbours 6 O at 1.93–2.16 Å, 2 Mn at 2.82 Å
Mn ×1 at 0.9992 0.2354 0.2492; neighbours 6 O at 1.83–1.96 Å, 2 Mn at 2.82 Å
Co ×1 at 0.5019 0.8551 0.8729; neighbours 6 O at 1.89–1.97 Å
Co ×1 at 0.0028 0.7460 0.7505; neighbours 6 O at 1.90–1.93 Å
Co ×1 at 0.5067 0.6287 0.6259; neighbours 6 O at 1.78–1.97 Å
Co ×1 at 0.4981 0.4190 0.3883; neighbours 5 O at 1.75–2.11 Å
Co ×1 at 0.5001 0.1338 0.1229; neighbours 6 O at 1.92–1.94 Å
O ×1 at 0.5006 0.8496 0.0610; neighbours 2 Mn at 1.94 Å, 1 Co at 1.94 Å, 3 Li at 2.08–2.30 Å
O ×1 at 0.0016 0.6811 0.9302; neighbours 2 Co at 1.93 Å, 3 Li at 2.03 Å, 1 Mn at 2.13 Å
O ×1 at 0.5029 0.5861 0.8098; neighbours 3 Co at 1.89–1.92 Å, 3 Li at 2.05–2.22 Å
O ×1 at 0.0085 0.4742 0.6882; neighbours 3 Co at 1.90–1.95 Å, 3 Li at 2.07–2.21 Å
O ×1 at 0.4919 0.3535 0.5745; neighbours 1 Co at 1.78 Å, 5 Li at 1.95–2.37 Å
O ×1 at 0.9999 0.9667 0.1809; neighbours 2 Co at 1.92 Å, 1 Mn at 1.96 Å, 3 Li at 2.13–2.20 Å
O ×1 at 0.4990 0.0598 0.3002; neighbours 2 Mn at 1.87 Å, 3 Li at 1.98–2.20 Å
O ×1 at 0.9978 0.2060 0.4367; neighbours 4 Li at 1.88–2.13 Å, 2 Co at 1.94 Å
O ×1 at 0.5013 0.1444 0.9358; neighbours 2 Mn at 1.93 Å, 1 Co at 1.97 Å, 3 Li at 2.12–2.17 Å
O ×1 at 0.0020 0.0197 0.8149; neighbours 3 Co at 1.92 Å, 3 Li at 2.13 Å
O ×1 at 0.5035 0.9043 0.6931; neighbours 3 Co at 1.90–1.97 Å, 3 Li at 2.06–2.21 Å
O ×1 at 0.9933 0.8023 0.5741; neighbours 2 Co at 1.85–1.90 Å, 4 Li at 2.00–2.20 Å
O ×1 at 0.4980 0.7023 0.4341; neighbours 1 Co at 1.75 Å, 5 Li at 1.92–2.13 Å
O ×1 at 0.0003 0.3089 0.0669; neighbours 2 Co at 1.92 Å, 3 Li at 2.01–2.10 Å, 1 Mn at 2.16 Å
O ×1 at 0.4995 0.4020 0.1882; neighbours 1 Co at 1.92 Å, 2 Mn at 1.95 Å, 3 Li at 2.12–2.15 Å
O ×1 at 0.9987 0.5102 0.3056; neighbours 1 Mn at 1.83 Å, 2 Li at 2.00 Å, 2 Co at 2.11 Å
Volume 265.7 Å³ per formula unit, formation energy -1352 kcal/mol

---

Crystal structures (±5 kJ/mol per atom)

Ho3Ga
Space group Pm-3m (No. 221), 4 atoms in the conventional cell
Cell: a = 4.636 Å
Ho ×3 at 0.0000 0.0000 0.5000; neighbours 4 Ga at 3.28 Å, 14 Ho at 3.28–4.64 Å
Ga ×1 at 0.5000 0.5000 0.5000; neighbours 12 Ho at 3.28 Å
Volume 99.6 Å³ per formula unit, formation energy -116 kJ/mol
Same arrangement of atoms: Ac3Zr, La3Zr, Ce3Dy, Gd3Ga

CuFeS2
Space group R3m (No. 160), 12 atoms in the conventional cell
Cell: a = 3.557 Å, c = 18.155 Å
Fe ×3 at 0.3333 0.6667 0.6698; neighbours 6 S at 2.37–2.58 Å
Cu ×3 at 0.0000 0.0000 0.8572; neighbours 4 S at 2.21–2.33 Å
S ×3 at 0.0000 0.0000 0.7352; neighbours 1 Cu at 2.21 Å, 3 Fe at 2.37 Å
S ×3 at 0.3333 0.6667 0.9173; neighbours 3 Cu at 2.33 Å, 3 Fe at 2.58 Å
Volume 66.3 Å³ per formula unit, formation energy -151 kJ/mol
Same arrangement of atoms: CuCrSe2, AgYS2